J3Si2S8I, J = La, Ce, Pr, Nd, Sm and Tb, space group C2/c (No. 15) (calculated, ±3 kJ/mol per atom)

- La3Si2S8I: a 15.984 Å, b 7.890 Å, c 10.886 Å, β 97.8 °, volume per formula unit 340.0 Å³, formation energy -2420 kJ/mol
- Ce3Si2S8I: a 15.852 Å, b 7.818 Å, c 10.811 Å, β 97.9 °, volume per formula unit 331.8 Å³, formation energy -2370 kJ/mol
- Pr3Si2S8I: a 15.766 Å, b 7.780 Å, c 10.774 Å, β 97.8 °, volume per formula unit 327.3 Å³, formation energy -2324 kJ/mol
- Nd3Si2S8I: a 15.713 Å, b 7.748 Å, c 10.734 Å, β 97.8 °, volume per formula unit 323.7 Å³, formation energy -2313 kJ/mol
- Sm3Si2S8I: a 15.622 Å, b 7.699 Å, c 10.674 Å, β 98.0 °, volume per formula unit 317.9 Å³, formation energy -2269 kJ/mol
- Tb3Si2S8I: a 15.522 Å, b 7.607 Å, c 10.589 Å, β 98.7 °, volume per formula unit 308.9 Å³, formation energy -2234 kJ/mol

---

Lowest-energy products of mixtures of solids, 0 K

SiI4 + CeI3: no products of lower energy found

Tl2Te + Ir: no products of lower energy found

WSe2 + 2 Sr → W + 2 SrSe
Formation energies (kcal/mol): WSe2 -44; Sr 0; W 0; SrSe -110.
ΔE = 1×(0) + 2×(-110) − 1×(-44) − 2×(0) = -176 ± 4 kcal/mol

3 Rb2O + 2 Er → 6 Rb + Er2O3
Formation energies (kcal/mol): Rb2O -77.4; Er 0.0; Rb 0.0; Er2O3 -454.0.
ΔE = 6×(0.0) + 1×(-454.0) − 3×(-77.4) − 2×(0.0) ≈ -222 ± 5 kcal/mol

ScBr3 + MgBr2: no products of lower energy found

9 SnSe2 + 12 Rh → 7 RhSe2 + 5 RhSn + 4 SnSe
Formation energies (kcal/mol): SnSe2 -30; Rh 0; RhSe2 -35; RhSn -25; SnSe -23.
ΔE = 7×(-35) + 5×(-25) + 4×(-23) − 9×(-30) − 12×(0) = -192 ± 30 kcal/mol

ScCl3 + Al: no products of lower energy found

K2O + 2 Tl2O → 2 Tl + KTlO + KTlO2
Formation energies (kcal/mol): K2O -83.7; Tl2O -38.8; Tl 0.0; KTlO -74.3; KTlO2 -115.0.
ΔE = 2×(0.0) + 1×(-74.3) + 1×(-115.0) − 1×(-83.7) − 2×(-38.8) ≈ -28 ± 4 kcal/mol

GaN + TbN: no products of lower energy found

CO2 + Rb2O → Rb2CO3
Formation energies (kcal/mol): CO2 -102.1; Rb2O -77.4; Rb2CO3 -272.8.
ΔE = 1×(-272.8) − 1×(-102.1) − 1×(-77.4) ≈ -93 ± 2 kcal/mol

---

Polymorphs of SiI3 (±0.6 kcal/mol)

A) R-3, 160.8 Å³ per formula unit, energy above the lowest 0.0 kcal/mol; a = 7.109 Å, c = 22.045 Å
   Si (0.667, 0.333, 0.386): 1 Si at 2.33 Å, 3 I at 2.43 Å
   I (0.672, 0.662, 0.419): 1 Si at 2.43 Å

B) Pnma, 161.7 Å³ per formula unit, energy above the lowest 0.1 kcal/mol; a = 13.503 Å, b = 12.320 Å, c = 7.776 Å
   Si (0.600, 0.750, 0.775): 1 Si at 2.32 Å, 3 I at 2.43 Å
   Si (0.649, 0.750, 0.062): 1 Si at 2.32 Å, 3 I at 2.43 Å
   I (0.003, 0.587, 0.771): 1 Si at 2.43 Å
   I (0.999, 0.750, 0.265): 1 Si at 2.44 Å
   I (0.248, 0.750, 0.904): 1 Si at 2.43 Å
   I (0.254, 0.087, 0.886): 1 Si at 2.43 Å

---

Lowest-energy products of mixtures of solids, 0 K

SiI4 + CrI3: no products of lower energy found

WBr4 + RhBr3: no products of lower energy found

Cs2S + EuS: no products of lower energy found

---

3 SiI4 + 4 Tb = 3 Si + 4 TbI3
Formation energies (kJ/mol): SiI4 -206.9; Tb 0.0; Si 0.0; TbI3 -579.6.
ΔE = 3×(0.0) + 4×(-579.6) − 3×(-206.9) − 4×(0.0) ≈ -1698 ± 40 kJ/mol

EuF3 + Cd: no products of lower energy found

---

3 SiI4 + 4 Al = 3 Si + 4 AlI3   -6.12 ± 0.4 eV
AgBr + TbBr3: no products of lower energy found
MgI2 + IrI3: no products of lower energy found
GaN + GdN: no products of lower energy found
LuF3 + XeF2: no products of lower energy found
Cr2O3 + 2 Gd = 2 Cr + Gd2O3   -7.31 ± 0.14 eV